Mixtures of solids and their lowest-energy products at 0 K (computed, from a machine-learned potential)

PuO2 + TcO2: no products of lower energy found
Nd2S3 + Lu ⟶ LuS + 2 NdS   -36 ± 5 kcal/mol
SrI2 + CaI2: no products of lower energy found


CaBr2 + PrBr3: no products of lower energy found
Li2Se + Sb2Se3: no products of lower energy found
NH3 + PrN: no products of lower energy found
PdBr2 + MgBr2: no products of lower energy found


Tb2Te3 + Al2Te3: no products of lower energy found

CoCl2 + GdCl3: no products of lower energy found

AgF + Pt: no products of lower energy found

EuBr2 + Ag: no products of lower energy found

WTe2 + EuTe: no products of lower energy found

WO2 + Hg: no products of lower energy found

3 TmBr3 + 2 Gd → Gd2Br3 + 3 TmBr2
Formation energies (eV): TmBr3 -8.069; Gd 0.000; Gd2Br3 -8.579; TmBr2 -6.215.
ΔE = 1×(-8.579) + 3×(-6.215) − 3×(-8.069) − 2×(0.000) ≈ -3.02 ± 0.3 eV

Gd2S3 + PtS: no products of lower energy found


Pr2S3 + TcS2: no products of lower energy found
3 RuO2 + 4 Ho -> 3 Ru + 2 Ho2O3   -2845 ± 20 kJ/mol